Crystal structures (computed, ±0.03 eV/atom)

Co2P2NO8
Space group P-1 (No. 2), 52 atoms in the conventional cell
Cell: a = 8.747 Å, b = 9.291 Å, c = 9.434 Å, α = 95.38 °, β = 92.69 °, γ = 92.52 °
Co ×2 at 0.4603 0.7180 0.0801; neighbours 4 O at 1.82–1.85 Å
Co ×2 at 0.2622 0.5275 0.4263; neighbours 4 O at 1.82–1.86 Å
Co ×2 at 0.2107 0.0804 0.3908; neighbours 4 O at 1.82–1.86 Å
Co ×2 at 0.9086 0.8028 0.1051; neighbours 4 O at 1.82–1.85 Å
P ×2 at 0.2317 0.9672 0.0640; neighbours 4 O at 1.53 Å
P ×2 at 0.0450 0.7874 0.4242; neighbours 4 O at 1.53 Å
P ×2 at 0.5947 0.6949 0.3911; neighbours 4 O at 1.52 Å
P ×2 at 0.2922 0.4185 0.1146; neighbours 4 O at 1.52 Å
N ×2 at 0.5893 0.1143 0.2890; neighbours 1 N at 1.10 Å
N ×2 at 0.6775 0.2019 0.2874; neighbours 1 N at 1.10 Å
O ×2 at 0.3587 0.1634 0.5182; neighbours 1 P at 1.53 Å, 1 Co at 1.82 Å
O ×2 at 0.8379 0.6426 0.9898; neighbours 1 P at 1.52 Å, 1 Co at 1.83 Å
O ×2 at 0.4334 0.6493 0.4286; neighbours 1 P at 1.52 Å, 1 Co at 1.83 Å
O ×2 at 0.3070 0.5827 0.1043; neighbours 1 P at 1.54 Å, 1 Co at 1.83 Å
O ×2 at 0.1900 0.8853 0.4180; neighbours 1 P at 1.53 Å, 1 Co at 1.86 Å
O ×2 at 0.1034 0.8489 0.0501; neighbours 1 P at 1.53 Å, 1 Co at 1.85 Å
O ×2 at 0.2182 0.0725 0.1969; neighbours 1 P at 1.53 Å, 1 Co at 1.83 Å
O ×2 at 0.9328 0.8060 0.2985; neighbours 1 P at 1.53 Å, 1 Co at 1.82 Å
O ×2 at 0.7745 0.9440 0.0652; neighbours 1 P at 1.53 Å, 1 Co at 1.85 Å
O ×2 at 0.0351 0.1744 0.4378; neighbours 1 P at 1.53 Å, 1 Co at 1.85 Å
O ×2 at 0.6003 0.7194 0.2332; neighbours 1 P at 1.53 Å, 1 Co at 1.85 Å
O ×2 at 0.2542 0.3926 0.2676; neighbours 1 P at 1.53 Å, 1 Co at 1.86 Å
O ×2 at 0.6133 0.1030 0.9316; neighbours 1 P at 1.53 Å, 1 Co at 1.82 Å
O ×2 at 0.9103 0.3702 0.5794; neighbours 1 P at 1.53 Å, 1 Co at 1.82 Å
O ×2 at 0.4439 0.3486 0.0816; neighbours 1 P at 1.53 Å, 1 Co at 1.84 Å
O ×2 at 0.7070 0.5775 0.4203; neighbours 1 P at 1.54 Å, 1 Co at 1.83 Å
Volume 190.4 Å³ per formula unit, formation energy -1.737 eV/atom

CoP3NO9
Space group Pbcm (No. 57), 56 atoms in the conventional cell
Cell: a = 4.844 Å, b = 11.545 Å, c = 12.686 Å
Co ×4 at 0.0000 0.0000 0.5000; neighbours 6 O at 1.88–1.90 Å
P ×4 at 0.7643 0.7500 0.5000; neighbours 4 O at 1.48–1.58 Å
P ×8 at 0.4907 0.5788 0.6304; neighbours 4 O at 1.49–1.59 Å
N ×4 at 0.1391 0.8056 0.7500
O ×8 at 0.5604 0.7049 0.5884; neighbours 2 P at 1.58 Å
O ×8 at 0.9208 0.8488 0.5452; neighbours 1 P at 1.48 Å, 1 Co at 1.88 Å
O ×8 at 0.1882 0.5576 0.6206; neighbours 1 P at 1.49 Å, 1 Co at 1.90 Å
O ×8 at 0.6794 0.4905 0.5841; neighbours 1 P at 1.49 Å, 1 Co at 1.89 Å
O ×4 at 0.5632 0.5958 0.7500; neighbours 2 P at 1.57 Å
Volume 177.3 Å³ per formula unit, formation energy -1.669 eV/atom

Co2VP2NO12
Space group P1 (No. 1), 36 atoms in the conventional cell
Cell: a = 6.190 Å, b = 7.086 Å, c = 9.632 Å, α = 87.63 °, β = 88.61 °, γ = 89.62 °
V ×1 at 0.9949 0.6600 0.7576; neighbours 5 O at 1.68–1.87 Å
V ×1 at 0.0056 0.2818 0.2688; neighbours 6 O at 1.77–1.97 Å
Co ×1 at 0.2457 0.9514 0.4920; neighbours 6 O at 1.61–2.15 Å
Co ×1 at 0.7539 0.9532 0.4928; neighbours 6 O at 1.61–2.18 Å
Co ×1 at 0.7591 0.0486 0.9949; neighbours 6 O at 1.66–2.25 Å
Co ×1 at 0.2406 0.0572 0.9937; neighbours 6 O at 1.68–1.98 Å
P ×1 at 0.4891 0.8037 0.7643; neighbours 4 O at 1.52–1.54 Å
P ×1 at 0.5011 0.1899 0.2538; neighbours 4 O at 1.51–1.56 Å
P ×1 at 0.9951 0.2867 0.5782; neighbours 4 O at 1.52–1.58 Å
P ×1 at 0.9988 0.7055 0.0916; neighbours 4 O at 1.50–1.56 Å
N ×1 at 0.5002 0.4699 0.5383
N ×1 at 0.4966 0.5328 0.0397
O ×1 at 0.2005 0.1710 0.5971; neighbours 1 P at 1.52 Å, 1 Co at 1.91 Å
O ×1 at 0.7911 0.1701 0.5997; neighbours 1 P at 1.52 Å, 1 Co at 1.90 Å
O ×1 at 0.7954 0.8301 0.1054; neighbours 1 P at 1.54 Å, 1 Co at 1.86 Å
O ×1 at 0.2023 0.8283 0.0972; neighbours 1 P at 1.54 Å, 1 Co at 1.88 Å
O ×1 at 0.4959 0.8947 0.6162; neighbours 1 P at 1.54 Å, 2 Co at 2.00 Å
O ×1 at 0.4946 0.0999 0.1091; neighbours 1 P at 1.56 Å, 2 Co at 1.98 Å
O ×1 at 0.4777 0.9468 0.8807; neighbours 1 P at 1.54 Å, 2 Co at 1.98–2.22 Å
O ×1 at 0.5028 0.0467 0.3769; neighbours 1 P at 1.53 Å, 2 Co at 2.02 Å
O ×1 at 0.2538 0.7567 0.4106; neighbours 1 Co at 1.61 Å
O ×1 at 0.7552 0.7572 0.4131; neighbours 1 Co at 1.61 Å
O ×1 at 0.7384 0.2527 0.9054; neighbours 1 Co at 1.66 Å
O ×1 at 0.2778 0.2605 0.9010; neighbours 1 Co at 1.68 Å
O ×1 at 0.0075 0.9988 0.8905; neighbours 2 Co at 1.83–1.86 Å
O ×1 at 0.0010 0.0655 0.3695; neighbours 1 V at 1.78 Å, 2 Co at 2.06–2.08 Å
O ×1 at 0.0001 0.8206 0.6238; neighbours 1 V at 1.68 Å, 2 Co at 2.15–2.18 Å
O ×1 at 0.0356 0.1741 0.1072; neighbours 1 V at 1.77 Å, 2 Co at 1.87–2.25 Å
O ×1 at 0.9912 0.4322 0.6989; neighbours 1 P at 1.58 Å, 1 V at 1.73 Å
O ×1 at 0.0025 0.5462 0.1984; neighbours 1 P at 1.50 Å, 1 V at 1.97 Å
O ×1 at 0.2945 0.6746 0.7758; neighbours 1 P at 1.52 Å, 1 V at 1.87 Å
O ×1 at 0.6961 0.6904 0.7830; neighbours 1 P at 1.52 Å, 1 V at 1.87 Å
O ×1 at 0.7086 0.3016 0.2547; neighbours 1 P at 1.51 Å, 1 V at 1.85 Å
O ×1 at 0.3062 0.3158 0.2712; neighbours 1 P at 1.51 Å, 1 V at 1.88 Å
O ×1 at 0.9966 0.4084 0.4440; neighbours 1 P at 1.52 Å, 1 V at 1.94 Å
O ×1 at 0.9939 0.6163 0.9465; neighbours 1 P at 1.56 Å, 1 V at 1.83 Å
Volume 211.0 Å³ per formula unit, formation energy -1.270 eV/atom

CoN2S2O14
Space group P2_1 (No. 4), 38 atoms in the conventional cell
Cell: a = 5.103 Å, b = 12.969 Å, c = 7.482 Å, β = 91.83 °
Co ×2 at 0.8445 0.0443 0.2716; neighbours 5 O at 1.63–2.02 Å
S ×2 at 0.1117 0.8498 0.4076; neighbours 4 O at 1.43–1.57 Å
S ×2 at 0.3452 0.1453 0.0938; neighbours 4 O at 1.44–1.54 Å
N ×2 at 0.2174 0.1718 0.6721; neighbours 1 O at 1.08 Å
N ×2 at 0.3151 0.8534 0.0020; neighbours 1 O at 1.07 Å
O ×2 at 0.2273 0.8917 0.5690; neighbours 1 S at 1.43 Å
O ×2 at 0.3226 0.0580 0.9752; neighbours 1 S at 1.44 Å
O ×2 at 0.6814 0.9368 0.7668; neighbours 1 O at 1.21 Å
O ×2 at 0.8471 0.0691 0.4854; neighbours 1 Co at 1.63 Å
O ×2 at 0.0877 0.9397 0.2668; neighbours 1 S at 1.57 Å, 1 Co at 1.84 Å
O ×2 at 0.6227 0.1516 0.1807; neighbours 1 S at 1.54 Å, 1 Co at 1.91 Å
O ×2 at 0.8471 0.6393 0.7607; neighbours 1 S at 1.49 Å, 1 Co at 2.02 Å
O ×2 at 0.7351 0.2756 0.6894; neighbours 1 S at 1.45 Å
O ×2 at 0.1677 0.8253 0.9100; neighbours 1 N at 1.07 Å
O ×2 at 0.3799 0.1387 0.6030; neighbours 1 N at 1.08 Å
O ×2 at 0.1678 0.4943 0.1556; neighbours 1 O at 1.21 Å
O ×2 at 0.3888 0.4595 0.7621; neighbours 1 Co at 1.63 Å
O ×2 at 0.8431 0.8115 0.4372; neighbours 1 S at 1.48 Å
O ×2 at 0.3176 0.2443 0.0030; neighbours 1 S at 1.46 Å
Volume 247.5 Å³ per formula unit, formation energy -0.589 eV/atom

Tl5Co2YN12O24
Space group P-1 (No. 2), 88 atoms in the conventional cell
Cell: a = 10.497 Å, b = 10.607 Å, c = 11.443 Å, α = 91.13 °, β = 90.58 °, γ = 91.99 °
Y ×2 at 0.7539 0.7504 0.6644; neighbours 8 O at 2.32–2.42 Å
Tl ×1 at 0.5000 0.0000 0.5000; neighbours 8 O at 2.83–3.10 Å
Tl ×1 at 0.0000 0.0000 0.0000; neighbours 8 O at 2.71–3.05 Å
Tl ×2 at 0.2512 0.7498 0.2078; neighbours 6 O at 2.82–3.12 Å
Tl ×2 at 0.7779 0.2451 0.2135; neighbours 6 O at 2.80–3.02 Å
Tl ×1 at 0.0000 0.5000 0.5000; neighbours 8 O at 2.83–3.13 Å
Tl ×2 at 0.2557 0.2475 0.7630; neighbours 4 O at 2.62–3.02 Å
Tl ×1 at 0.5000 0.5000 0.0000; neighbours 8 O at 2.73–3.03 Å
Co ×1 at 0.0000 0.5000 0.0000; neighbours 4 N at 1.91–1.94 Å
Co ×1 at 0.0000 0.0000 0.5000; neighbours 6 N at 1.94–2.23 Å
Co ×1 at 0.5000 0.5000 0.5000; neighbours 6 N at 1.94–2.21 Å
Co ×1 at 0.5000 0.0000 0.0000; neighbours 4 N at 1.90–1.94 Å
N ×2 at 0.4314 0.0469 0.1864; neighbours 2 O at 1.23–1.27 Å
N ×2 at 0.0078 0.3190 0.9784; neighbours 2 O at 1.24–1.25 Å, 1 Co at 1.94 Å
N ×2 at 0.9736 0.1795 0.4929; neighbours 2 O at 1.22–1.27 Å, 1 Co at 1.94 Å
N ×2 at 0.1783 0.0294 0.5419; neighbours 2 O at 1.22–1.27 Å, 1 Co at 1.94 Å
N ×2 at 0.0632 0.4564 0.1883; neighbours 2 O at 1.23–1.27 Å
N ×2 at 0.6774 0.5270 0.4548; neighbours 2 O at 1.22–1.27 Å, 1 Co at 1.95 Å
N ×2 at 0.5244 0.3199 0.4892; neighbours 2 O at 1.22–1.26 Å, 1 Co at 1.94 Å
N ×2 at 0.3229 0.9892 0.9621; neighbours 2 O at 1.23–1.25 Å, 1 Co at 1.90 Å
N ×2 at 0.5592 0.5003 0.6859; neighbours 2 O at 1.23–1.27 Å, 1 Co at 2.21 Å
N ×2 at 0.1776 0.5173 0.9683; neighbours 2 O at 1.23–1.25 Å, 1 Co at 1.91 Å
N ×2 at 0.0515 0.9969 0.3117; neighbours 2 O at 1.23–1.27 Å, 1 Co at 2.23 Å
N ×2 at 0.5051 0.1820 0.9872; neighbours 2 O at 1.24 Å, 1 Co at 1.94 Å
O ×2 at 0.7727 0.0315 0.3813; neighbours 1 N at 1.22 Å, 1 Tl at 3.00 Å
O ×2 at 0.2774 0.5372 0.6229; neighbours 1 N at 1.22 Å, 1 Tl at 3.02 Å
O ×2 at 0.0048 0.9093 0.2513; neighbours 1 N at 1.23 Å, 1 Tl at 3.05 Å
O ×2 at 0.4073 0.7537 0.9638; neighbours 1 N at 1.25 Å, 2 Tl at 2.80–2.93 Å
O ×2 at 0.5141 0.4150 0.7460; neighbours 1 N at 1.23 Å, 2 Tl at 3.03–3.12 Å
O ×2 at 0.8949 0.7352 0.0510; neighbours 1 N at 1.24 Å, 2 Tl at 2.67–3.05 Å
O ×2 at 0.6189 0.8480 0.7940; neighbours 1 N at 1.27 Å, 1 Y at 2.32 Å
O ×2 at 0.2512 0.5414 0.0512; neighbours 1 N at 1.23 Å, 2 Tl at 2.73–2.82 Å
O ×2 at 0.0774 0.5400 0.2640; neighbours 1 N at 1.23 Å, 2 Tl at 2.86–2.91 Å
O ×2 at 0.8700 0.9298 0.7399; neighbours 1 N at 1.27 Å, 1 Y at 2.37 Å
O ×2 at 0.6119 0.2717 0.5413; neighbours 1 N at 1.22 Å, 1 Tl at 3.10 Å
O ×2 at 0.1023 0.3480 0.2136; neighbours 1 N at 1.27 Å, 1 Y at 2.33 Å
O ×2 at 0.7522 0.6103 0.5027; neighbours 1 N at 1.27 Å, 1 Y at 2.35 Å, 1 Tl at 2.89 Å
O ×2 at 0.3574 0.4272 0.2639; neighbours 1 N at 1.27 Å, 1 Y at 2.35 Å
O ×2 at 0.0879 0.7488 0.9963; neighbours 1 N at 1.25 Å, 3 Tl at 2.80–2.95 Å
O ×2 at 0.2502 0.1111 0.4933; neighbours 1 N at 1.27 Å, 1 Y at 2.35 Å, 1 Tl at 2.91 Å
O ×2 at 0.5446 0.7510 0.5772; neighbours 1 N at 1.26 Å, 1 Y at 2.40 Å, 1 Tl at 2.85 Å
O ×2 at 0.2219 0.5080 0.8677; neighbours 1 N at 1.25 Å, 2 Tl at 2.80–3.02 Å
O ×2 at 0.5791 0.7603 0.0638; neighbours 1 N at 1.24 Å, 2 Tl at 2.62–2.93 Å
O ×2 at 0.4216 0.9677 0.2637; neighbours 1 N at 1.23 Å, 2 Tl at 2.83–2.93 Å
O ×2 at 0.2496 0.9565 0.0403; neighbours 1 N at 1.23 Å, 2 Tl at 2.71–2.94 Å
O ×2 at 0.1115 0.7711 0.4527; neighbours 1 N at 1.22 Å, 1 Tl at 3.13 Å
O ×2 at 0.0383 0.2486 0.4249; neighbours 1 N at 1.27 Å, 1 Y at 2.42 Å, 1 Tl at 2.83 Å
O ×2 at 0.7217 0.9961 0.1383; neighbours 1 N at 1.25 Å, 2 Tl at 2.80–2.86 Å
Volume 636.5 Å³ per formula unit, formation energy -0.533 eV/atom

Co4P6N12S
Space group P1 (No. 1), 23 atoms in the conventional cell
Cell: a = 6.725 Å, b = 6.776 Å, c = 7.149 Å, α = 115.42 °, β = 95.44 °, γ = 113.17 °
Co ×1 at 0.0554 0.1856 0.3511; neighbours 4 N at 1.85–2.23 Å, 2 P at 2.17–2.46 Å, 1 Co at 2.34 Å
Co ×1 at 0.8161 0.7759 0.2618; neighbours 4 N at 1.98–2.03 Å, 1 Co at 2.34 Å, 1 P at 2.51 Å
Co ×1 at 0.6267 0.9098 0.6733; neighbours 3 N at 2.04–2.20 Å, 1 P at 2.50 Å
Co ×1 at 0.6775 0.5910 0.7612; neighbours 4 N at 1.99–2.19 Å, 1 P at 2.40 Å
P ×1 at 0.4561 0.4540 0.4036; neighbours 3 N at 1.63–1.72 Å, 3 Co at 2.40–2.50 Å
P ×1 at 0.0050 0.4917 0.8955; neighbours 4 N at 1.59–1.67 Å
P ×1 at 0.6544 0.0656 0.1296; neighbours 3 N at 1.58–1.62 Å, 1 S at 2.18 Å
P ×1 at 0.1177 0.1241 0.6196; neighbours 3 N at 1.63–1.67 Å, 2 Co at 2.17–2.51 Å
P ×1 at 0.5366 0.3168 0.9659; neighbours 4 N at 1.61 Å
P ×1 at 0.0475 0.5976 0.5248; neighbours 4 N at 1.62–1.67 Å
S ×1 at 0.3939 0.9422 0.2737; neighbours 2 N at 1.56–1.70 Å, 1 P at 2.18 Å
N ×1 at 0.2930 0.1347 0.2713; neighbours 1 S at 1.70 Å, 1 P at 1.72 Å, 1 Co at 1.85 Å
N ×1 at 0.5252 0.4895 0.2036; neighbours 2 P at 1.63 Å, 1 Co at 1.98 Å
N ×1 at 0.2853 0.5830 0.4946; neighbours 2 P at 1.67–1.72 Å, 2 Co at 2.18–2.20 Å
N ×1 at 0.2332 0.6614 0.0983; neighbours 1 S at 1.56 Å, 1 P at 1.59 Å
N ×1 at 0.7944 0.4887 0.9854; neighbours 2 P at 1.61 Å, 2 Co at 2.03–2.19 Å
N ×1 at 0.9926 0.6151 0.7448; neighbours 2 P at 1.62–1.64 Å, 1 Co at 2.08 Å
N ×1 at 0.5119 0.0533 0.9262; neighbours 2 P at 1.62 Å, 1 Co at 2.04 Å
N ×1 at 0.7562 0.8810 0.0538; neighbours 1 P at 1.58 Å, 3 Co at 1.98–2.23 Å
N ×1 at 0.8482 0.3256 0.3304; neighbours 2 P at 1.59–1.62 Å, 1 Co at 2.00 Å
N ×1 at 0.9524 0.1961 0.7668; neighbours 2 P at 1.67 Å, 1 Co at 2.07 Å
N ×1 at 0.3888 0.2945 0.7592; neighbours 2 P at 1.61–1.63 Å, 1 Co at 2.17 Å
N ×1 at 0.0319 0.8230 0.5057; neighbours 2 P at 1.63–1.65 Å, 1 Co at 1.98 Å
Volume 256.5 Å³ per formula unit, formation energy 0.103 eV/atom